## Numbers of Cl neighbours of Eu, 49 sites with Cl alone (computed, machine-learned potential)

neighbours  share
6           57%
7           20%
8           14%
9           8%

## Mixtures of solids and their lowest-energy products at 0 K

EuCl2 + W: no products of lower energy found

Ir2S3 + 6 Tl = 2 Ir + 3 Tl2S
Formation energies (kJ/mol): Ir2S3 -218; Tl 0; Ir 0; Tl2S -84.
ΔE = 2×(0) + 3×(-84) − 1×(-218) − 6×(0) = -34 ± 40 kJ/mol

EuCl2 + Mn: no products of lower energy found

3 V2O5 + 10 Ac -> 6 V + 5 Ac2O3
Formation energies (kcal/mol): V2O5 -375.2; Ac 0.0; V 0.0; Ac2O3 -421.9.
ΔE = 6×(0.0) + 5×(-421.9) − 3×(-375.2) − 10×(0.0) ≈ -984 ± 14 kcal/mol

PbS + Ba -> Pb + BaS
Formation energies (kcal/mol): PbS -23; Ba 0; Pb 0; BaS -113.
ΔE = 1×(0) + 1×(-113) − 1×(-23) − 1×(0) = -90 ± 2 kcal/mol

2 YCl3 + 3 Ca -> 2 Y + 3 CaCl2
Formation energies (kcal/mol): YCl3 -243.3; Ca 0.0; Y 0.0; CaCl2 -191.4.
ΔE = 2×(0.0) + 3×(-191.4) − 2×(-243.3) − 3×(0.0) ≈ -88 ± 5 kcal/mol